## Crystal structures (calculated, ±0.03 eV per atom)

### Zr9Re4O3
Space group P6_3/mmc (No. 194), 32 atoms in the conventional cell
Cell: a = 8.483 Å, c = 8.541 Å
Zr ×6 at 0.9064 0.4532 0.7500; neighbours 2 O at 2.24 Å, 2 Re at 2.87 Å
Zr ×12 at 0.4058 0.2029 0.0608; neighbours 2 O at 2.29 Å, 4 Re at 3.00–3.05 Å
Re ×6 at 0.2152 0.1076 0.7500; neighbours 4 Re at 2.66–2.74 Å, 8 Zr at 2.87–3.05 Å
Re ×2 at 0.0000 0.0000 0.5000; neighbours 6 Re at 2.66 Å, 6 Zr at 3.03 Å
O ×6 at 0.0000 0.5000 0.5000; neighbours 6 Zr at 2.24–2.29 Å
Volume 266.1 Å³ per formula unit, formation energy -20.61 eV per formula unit
Same arrangement of atoms: Hf9W4O3, Hf9Mo4O3, Hf9Re4O3, Zr9W4O3

### RhO3
Space group Cm (No. 8), 8 atoms in the conventional cell
Cell: a = 5.339 Å, b = 8.763 Å, c = 2.674 Å, β = 108.76 °
Rh ×2 at 0.0002 0.0000 0.5004; neighbours 3 O at 1.73 Å
O ×4 at 0.8290 0.1709 0.3913; neighbours 1 Rh at 1.73 Å
O ×2 at 0.3429 0.0000 0.7205; neighbours 1 Rh at 1.73 Å
Volume 59.2 Å³ per formula unit, formation energy 1.15 eV per formula unit

### Rh2O3
Space group Pbca (No. 61), 40 atoms in the conventional cell
Cell: a = 5.130 Å, b = 5.409 Å, c = 14.644 Å
Rh ×8 at 0.4992 0.1798 0.5760; neighbours 6 O at 2.00–2.05 Å
Rh ×8 at 0.5008 0.7477 0.1780; neighbours 6 O at 2.00–2.11 Å
O ×8 at 0.8004 0.9688 0.6244; neighbours 4 Rh at 2.00–2.09 Å
O ×8 at 0.1507 0.3416 0.5522; neighbours 4 Rh at 2.01–2.06 Å
O ×8 at 0.6433 0.6113 0.7972; neighbours 4 Rh at 2.02–2.11 Å
Volume 50.8 Å³ per formula unit, formation energy -4.28 eV per formula unit